Crystal structures (calculated, from a machine-learned potential, ±0.07 eV/atom)

Sr2CaWO6
Space group P2_1/c (No. 14), 20 atoms in the conventional cell
Cell: a = 5.736 Å, b = 5.855 Å, c = 9.959 Å, β = 125.03 °
Sr ×4; neighbours 9 O at 2.49–3.32 Å
Ca ×2; neighbours 6 O at 2.28–2.30 Å
W ×2; neighbours 6 O at 1.92 Å
O ×4; neighbours 1 W at 1.92 Å, 1 Ca at 2.28 Å, 3 Sr at 2.49–3.32 Å
O ×4; neighbours 1 W at 1.92 Å, 1 Ca at 2.29 Å, 3 Sr at 2.51–2.86 Å
O ×4; neighbours 1 W at 1.93 Å, 1 Ca at 2.30 Å, 3 Sr at 2.52–2.89 Å
Volume 136.9 Å³ per formula unit, formation energy -3.072 eV/atom

Li5Mn4P8O28
Space group P1 (No. 1), 90 atoms in the conventional cell
Cell: a = 9.632 Å, b = 9.646 Å, c = 10.998 Å, α = 76.25 °, β = 89.44 °, γ = 87.98 °
Li: neighbours 4 to 5 O at 1.80–2.40 Å
Mn: neighbours 5 to 6 O at 1.84–2.53 Å
P: neighbours 4 O at 1.45–1.61 Å
O: neighbours 1 to 2 P at 1.45–1.61 Å, 0 to 3 Li at 1.80–2.40 Å, 0 to 2 Mn at 1.84–2.53 Å
Volume 495.9 Å³ per formula unit, formation energy -2.453 eV/atom

UCoNiGe2
Space group I-4m2 (No. 119), 10 atoms in the conventional cell
Cell: a = 3.998 Å, c = 9.902 Å
U ×2; neighbours 10 Ge at 3.09–3.71 Å, 4 Ni at 3.18 Å, 4 Co at 3.18 Å, 4 U at 4.00 Å
Co ×2; neighbours 4 Ge at 2.35 Å, 4 Ni at 2.83 Å, 4 U at 3.18 Å
Ni ×2; neighbours 4 Ge at 2.35 Å, 4 Co at 2.83 Å, 4 U at 3.18 Å
Ge ×4; neighbours 2 Ni at 2.35 Å, 2 Co at 2.35 Å, 1 Ge at 2.48 Å, 5 U at 3.09–3.71 Å
Volume 79.1 Å³ per formula unit, formation energy -0.534 eV/atom
Same arrangement of atoms: URuRhSi2, LaMnFeGe2, LaMnFeSi2, UNiCuGe2

---

Crystal structures (±3 kJ/mol per atom)

Mg14NbCO16
Space group Pmm2 (No. 25), 32 atoms in the conventional cell
Cell: a = 8.523 Å, b = 8.703 Å, c = 4.141 Å
Mg ×1 at 0.5000 0.0000 0.9976; neighbours 6 O at 1.98–2.15 Å
Mg ×1 at 0.0000 0.5000 0.9973; neighbours 6 O at 1.92–2.12 Å
Mg ×2 at 0.5000 0.7606 0.4979; neighbours 6 O at 2.07–2.27 Å
Mg ×2 at 0.0000 0.7426 0.4966; neighbours 6 O at 2.07–2.30 Å
Mg ×2 at 0.7603 0.5000 0.4978; neighbours 6 O at 2.04–2.22 Å
Mg ×2 at 0.7469 0.0000 0.4962; neighbours 6 O at 2.06–2.22 Å
Mg ×4 at 0.7620 0.7601 0.9983; neighbours 6 O at 2.06–2.27 Å
Nb ×1 at 0.5000 0.5000 0.9978; neighbours 6 O at 2.07–2.20 Å
C ×1 at 0.0000 0.0000 0.9424; neighbours 1 O at 1.31 Å
O ×2 at 0.7512 0.5000 0.9978; neighbours 5 Mg at 2.07–2.27 Å, 1 Nb at 2.14 Å
O ×2 at 0.7323 0.0000 0.9987; neighbours 5 Mg at 1.98–2.10 Å
O ×4 at 0.7514 0.7525 0.4978; neighbours 6 Mg at 2.07–2.20 Å
O ×1 at 0.5000 0.5000 0.4978; neighbours 2 Nb at 2.07 Å, 4 Mg at 2.22–2.27 Å
O ×1 at 0.5000 0.0000 0.4980; neighbours 6 Mg at 2.07–2.10 Å
O ×1 at 0.0000 0.5000 0.4974; neighbours 6 Mg at 2.04–2.11 Å
O ×1 at 0.0000 0.0000 0.6260; neighbours 1 C at 1.31 Å, 4 Mg at 2.22–2.30 Å
O ×2 at 0.5000 0.7525 0.9979; neighbours 5 Mg at 2.07–2.23 Å, 1 Nb at 2.20 Å
O ×2 at 0.0000 0.7210 0.9978; neighbours 5 Mg at 1.92–2.08 Å
Volume 307.2 Å³ per formula unit, formation energy −8287 kJ/mol

Li5GaGe2O8
Space group P2_1 (No. 4), 32 atoms in the conventional cell
Cell: a = 5.049 Å, b = 10.653 Å, c = 6.344 Å, β = 90.27 °
Li ×2 at 0.4326 0.0834 0.9987; neighbours 4 O at 1.88–2.05 Å
Li ×2 at 0.0425 0.9225 0.4801; neighbours 4 O at 1.86–2.13 Å
Li ×2 at 0.9413 0.6607 0.7437; neighbours 4 O at 1.88–2.03 Å
Li ×2 at 0.9328 0.6664 0.2526; neighbours 4 O at 1.90–1.96 Å
Li ×2 at 0.5691 0.3291 0.7620; neighbours 4 O at 1.87–2.03 Å
Ga ×2 at 0.5683 0.3343 0.2570; neighbours 4 O at 1.84–1.86 Å
Ge ×2 at 0.5790 0.0889 0.5161; neighbours 4 O at 1.71–1.81 Å
Ge ×2 at 0.9440 0.9162 0.0028; neighbours 4 O at 1.71–1.80 Å
O ×2 at 0.5361 0.4303 0.4992; neighbours 1 Ge at 1.79 Å, 1 Ga at 1.85 Å, 2 Li at 1.99–2.13 Å
O ×2 at 0.9553 0.5693 0.9974; neighbours 1 Ge at 1.71 Å, 3 Li at 1.88–1.96 Å
O ×2 at 0.4585 0.1701 0.2851; neighbours 1 Ge at 1.81 Å, 1 Ga at 1.84 Å, 2 Li at 2.03 Å
O ×2 at 0.0653 0.8373 0.7721; neighbours 1 Ge at 1.80 Å, 1 Ga at 1.86 Å, 2 Li at 1.99–2.07 Å
O ×2 at 0.0453 0.8358 0.2227; neighbours 1 Ge at 1.71 Å, 3 Li at 1.88–1.95 Å
O ×2 at 0.4546 0.1626 0.7337; neighbours 1 Ge at 1.71 Å, 3 Li at 1.87–1.96 Å
O ×2 at 0.4108 0.4065 0.0248; neighbours 1 Ge at 1.80 Å, 1 Ga at 1.84 Å, 2 Li at 2.03–2.05 Å
O ×2 at 0.0816 0.5866 0.5001; neighbours 1 Ge at 1.72 Å, 3 Li at 1.86–1.93 Å
Volume 170.6 Å³ per formula unit, formation energy −3519 kJ/mol

CaMgEuNbO6
Space group F-43m (No. 216), 40 atoms in the conventional cell
Cell: a = 7.806 Å
Ca ×4 at 0.5000 0.5000 0.5000; neighbours 12 O at 2.76 Å
Eu ×4 at 0.5000 0.0000 0.5000; neighbours 12 O at 2.76 Å
Mg ×4 at 0.7500 0.2500 0.7500; neighbours 6 O at 1.96 Å
Nb ×4 at 0.2500 0.7500 0.2500; neighbours 6 O at 1.94 Å
O ×24 at 0.5012 0.7500 0.7500; neighbours 1 Nb at 1.94 Å, 1 Mg at 1.96 Å, 2 Ca at 2.76 Å, 2 Eu at 2.76 Å
Volume 118.9 Å³ per formula unit, formation energy −2971 kJ/mol
Same arrangement of atoms: NaLaHfTiO6, CaPrFeHfO6, SrEuDyCrO6, SrZnSnWO6